# Crystal structures (computed, ±5 kJ/mol per atom)

### Nd3InN
Space group Imm2 (No. 44), 10 atoms in the conventional cell
Cell: a = 4.257 Å, b = 5.127 Å, c = 11.871 Å
Nd ×2 at 0.0000 0.0000 0.0204; neighbours 2 N at 2.58 Å, 4 In at 3.36–4.21 Å, 8 Nd at 3.41–4.03 Å
Nd ×2 at 0.0000 0.5000 0.2326; neighbours 1 N at 2.21 Å, 4 In at 3.33 Å, 8 Nd at 3.59–4.03 Å
Nd ×2 at 0.5000 0.5000 0.9612; neighbours 2 N at 2.36 Å, 4 In at 3.39–4.18 Å, 8 Nd at 3.41–3.86 Å
In ×2 at 0.5000 0.0000 0.2390; neighbours 12 Nd at 3.33–4.21 Å
N ×2 at 0.0000 0.5000 0.0464; neighbours 5 Nd at 2.21–2.58 Å
Volume 129.5 Å³ per formula unit, formation energy -381 kJ/mol

### Cu5Si4O14
Space group Pca2_1 (No. 29), 92 atoms in the conventional cell
Cell: a = 19.962 Å, b = 5.390 Å, c = 9.601 Å
Cu ×4 at 0.7205 0.2298 0.2521; neighbours 4 O at 1.90–1.94 Å
Cu ×4 at 0.7801 0.7297 0.7501; neighbours 4 O at 1.90–1.93 Å
Cu ×4 at 0.4722 0.8304 0.1705; neighbours 5 O at 1.84–2.30 Å
Cu ×4 at 0.0272 0.3338 0.8195; neighbours 5 O at 1.91–2.19 Å
Cu ×4 at 0.4958 0.7721 0.4919; neighbours 4 O at 1.83–1.85 Å
Si ×4 at 0.6348 0.9885 0.4504; neighbours 4 O at 1.60–1.66 Å
Si ×4 at 0.8645 0.4792 0.5522; neighbours 4 O at 1.61–1.64 Å
Si ×4 at 0.6562 0.4744 0.6046; neighbours 4 O at 1.61–1.63 Å
Si ×4 at 0.8431 0.9708 0.3999; neighbours 4 O at 1.60–1.63 Å
O ×4 at 0.6535 0.9778 0.2883; neighbours 1 Si at 1.60 Å, 2 Cu at 1.92–1.94 Å
O ×4 at 0.8467 0.4763 0.7159; neighbours 1 Si at 1.61 Å, 2 Cu at 1.92 Å
O ×4 at 0.5553 0.0353 0.4942; neighbours 1 Si at 1.66 Å, 2 Cu at 1.85–1.92 Å
O ×4 at 0.9432 0.5058 0.5041; neighbours 1 Si at 1.64 Å, 2 Cu at 1.83–2.06 Å
O ×4 at 0.6608 0.7319 0.5178; neighbours 2 Si at 1.61 Å
O ×4 at 0.8339 0.2232 0.4910; neighbours 2 Si at 1.62 Å
O ×4 at 0.6729 0.2337 0.5083; neighbours 2 Si at 1.62 Å
O ×4 at 0.8267 0.7263 0.4946; neighbours 2 Si at 1.63 Å
O ×4 at 0.7136 0.4820 0.7217; neighbours 1 Si at 1.61 Å, 2 Cu at 1.90 Å
O ×4 at 0.7858 0.9796 0.2814; neighbours 1 Si at 1.61 Å, 2 Cu at 1.90 Å
O ×4 at 0.5800 0.4510 0.6599; neighbours 1 Si at 1.62 Å, 2 Cu at 1.84–2.19 Å
O ×4 at 0.9188 0.9547 0.3448; neighbours 1 Si at 1.60 Å, 2 Cu at 1.91–2.30 Å
O ×4 at 0.4790 0.8749 0.6725; neighbours 3 Cu at 1.85–2.05 Å
O ×4 at 0.0179 0.3334 0.3144; neighbours 3 Cu at 1.85–2.01 Å
Volume 258.3 Å³ per formula unit, formation energy -4258 kJ/mol

### Ca3SnF6
Space group P1 (No. 1), 10 atoms in the conventional cell
Cell: a = 5.556 Å, b = 5.639 Å, c = 6.896 Å, α = 108.85 °, β = 90.76 °, γ = 103.55 °
Ca ×1 at 0.4960 0.9933 0.4588; neighbours 6 F at 2.18–2.42 Å
Ca ×1 at 0.0101 0.5114 0.5427; neighbours 6 F at 2.16–2.46 Å
Ca ×1 at 0.8143 0.4653 0.0886; neighbours 4 F at 2.23–2.26 Å
Sn ×1 at 0.1907 0.0505 0.0088; neighbours 1 F at 2.20 Å
F ×1 at 0.2398 0.2405 0.4929; neighbours 2 Ca at 2.16–2.18 Å
F ×1 at 0.7367 0.7078 0.3954; neighbours 3 Ca at 2.23–2.46 Å
F ×1 at 0.3156 0.8595 0.7108; neighbours 1 Sn at 2.20 Å, 2 Ca at 2.24–2.27 Å
F ×1 at 0.7614 0.2011 0.2787; neighbours 3 Ca at 2.24–2.30 Å
F ×1 at 0.1830 0.6277 0.2801; neighbours 3 Ca at 2.25–2.33 Å
F ×1 at 0.7524 0.3428 0.7433; neighbours 3 Ca at 2.25–2.42 Å
Volume 197.9 Å³ per formula unit, formation energy -3175 kJ/mol

### NaSrSnWO6
Space group I-4m2 (No. 119), 20 atoms in the conventional cell
Cell: a = 5.647 Å, c = 7.848 Å
Na ×2 at 0.5000 0.5000 0.5000; neighbours 12 O at 2.80–2.82 Å
Sr ×2 at 0.0000 0.0000 0.5000; neighbours 12 O at 2.80–2.82 Å
Sn ×2 at 0.0000 0.5000 0.7500; neighbours 6 O at 2.01–2.03 Å
W ×2 at 0.0000 0.5000 0.2500; neighbours 6 O at 1.90–1.98 Å
O ×4 at 0.5000 0.0000 0.9916; neighbours 1 W at 1.90 Å, 1 Sn at 2.03 Å, 2 Sr at 2.82 Å, 2 Na at 2.82 Å
O ×8 at 0.2516 0.2484 0.7500; neighbours 1 W at 1.98 Å, 1 Sn at 2.01 Å, 2 Na at 2.80 Å, 2 Sr at 2.80 Å
Volume 125.1 Å³ per formula unit, formation energy -2228 kJ/mol
Same arrangement of atoms: BaCaCrSnO6